Crystal structures (computed, ±1.2 kcal/mol per atom)

### MgN2Se2O14
Space group P2_1/c (No. 14), 38 atoms in the conventional cell
Cell: a = 7.293 Å, b = 7.973 Å, c = 12.034 Å, β = 126.19 °
Mg ×2; neighbours 6 O at 1.97–2.27 Å
Se ×4; neighbours 4 O at 1.59–1.92 Å
N ×4; neighbours 2 O at 1.21–1.31 Å
O ×4; neighbours 1 Se at 1.63 Å, 1 Mg at 1.97 Å
O ×4; neighbours 1 Se at 1.59 Å
O ×4; neighbours 1 N at 1.31 Å, 1 Se at 1.92 Å
O ×4; neighbours 1 Se at 1.59 Å
O ×4; neighbours 1 N at 1.21 Å, 1 Mg at 2.12 Å
O ×4; neighbours 1 O at 1.20 Å
O ×4; neighbours 1 O at 1.20 Å, 1 Mg at 2.27 Å
Volume 282.4 Å³ per formula unit, formation energy -219 kcal/mol

### Ho5Pt2In4
Space group Pbam (No. 55), 22 atoms in the conventional cell
Cell: a = 7.958 Å, b = 17.917 Å, c = 3.586 Å
Ho ×4; neighbours 2 Pt at 2.81 Å, 6 In at 3.18–3.32 Å, 6 Ho at 3.37–3.89 Å
Ho ×4; neighbours 4 Pt at 2.91 Å, 6 In at 3.29–3.34 Å, 7 Ho at 3.59–4.38 Å
Ho ×2; neighbours 8 In at 3.17–3.28 Å, 6 Ho at 3.37–4.38 Å
In ×4; neighbours 2 Pt at 2.89–3.30 Å, 8 Ho at 3.24–3.34 Å, 1 In at 3.26 Å
In ×4; neighbours 1 Pt at 2.94 Å, 8 Ho at 3.17–3.32 Å, 1 In at 3.26 Å
Pt ×4; neighbours 6 Ho at 2.81–2.91 Å, 3 In at 2.89–3.30 Å
Volume 255.7 Å³ per formula unit, formation energy -233 kcal/mol

* * *

MgFe2O4
Space group Cm (No. 8), 168 atoms in the conventional cell
Cell: a = 10.224 Å, b = 5.907 Å, c = 28.908 Å, β = 90.06 °
Mg: neighbours 4 to 6 O at 1.94–2.08 Å
Fe: neighbours 4 to 6 O at 1.87–2.08 Å
O: neighbours 0 to 2 Mg at 1.94–2.08 Å, 2 to 4 Fe at 1.87–2.08 Å
Volume 72.7 Å³ per formula unit, formation energy −343 kcal/mol

Ti2CdC
Space group P6_3/mmc (No. 194), 8 atoms in the conventional cell
Cell: a = 3.079 Å, c = 14.371 Å
Ti ×4 at 0.6667 0.3333 0.5790
Cd ×2 at 0.6667 0.3333 0.2500
C ×2 at 0.0000 0.0000 0.5000
Volume 59.0 Å³ per formula unit, formation energy −54 kcal/mol
Same arrangement of atoms: Ti2TlC, V2InC, Sc2InC, V2GaC

Rb3B3O10
Space group Cmcm (No. 63), 64 atoms in the conventional cell
Cell: a = 15.183 Å, b = 7.847 Å, c = 8.368 Å
Rb ×4 at 0.0000 0.0000 0.5000
Rb ×8 at 0.7706 0.5000 0.5000
B ×8 at 0.9182 0.3052 0.7500
B ×4 at 0.5000 0.0764 0.7500
O ×8 at 0.9211 0.4880 0.7500
O ×16 at 0.8481 0.2228 0.6582
O ×4 at 0.5000 0.7239 0.7500
O ×4 at 0.5000 0.2515 0.7500
O ×8 at 0.8683 0.2211 0.2500
Volume 249.2 Å³ per formula unit, formation energy −563 kcal/mol

Rb2Zn2Mo3O12
Space group P2_1/c (No. 14), 76 atoms in the conventional cell
Cell: a = 7.033 Å, b = 9.215 Å, c = 20.537 Å, β = 109.07 °
Rb ×4 at 0.2023 0.5270 0.4075
Rb ×4 at 0.5977 0.6165 0.2883
Zn ×4 at 0.0613 0.9078 0.4385
Zn ×4 at 0.7346 0.6362 0.1370
Mo ×4 at 0.2007 0.7161 0.1001
Mo ×4 at 0.0468 0.8196 0.2765
Mo ×4 at 0.5871 0.8463 0.4673
O ×4 at 0.0254 0.2869 0.1487
O ×4 at 0.1753 0.9877 0.2855
O ×4 at 0.1701 0.3109 0.2990
O ×4 at 0.2058 0.6796 0.2733
O ×4 at 0.4452 0.6477 0.1420
O ×4 at 0.6356 0.7500 0.0455
O ×4 at 0.5415 0.7088 0.4079
O ×4 at 0.1815 0.8827 0.1361
O ×4 at 0.1964 0.4423 0.0376
O ×4 at 0.0069 0.6032 0.1136
O ×4 at 0.1549 0.7496 0.0107
O ×4 at 0.3570 0.9551 0.4412
Volume 314.5 Å³ per formula unit, formation energy −906 kcal/mol

Na4Mn3BO8
Space group C2/m (No. 12), 32 atoms in the conventional cell
Cell: a = 10.540 Å, b = 2.881 Å, c = 11.651 Å, β = 93.63 °
Na ×4 at 0.7588 0.0000 0.3785
Na ×4 at 0.7591 0.5000 0.1291
Mn ×4 at 0.9818 0.0000 0.7348
Mn ×2 at 0.0000 0.5000 0.5000
B ×2 at 0.5000 0.5000 0.0000
O ×4 at 0.6054 0.5000 0.4496
O ×4 at 0.6203 0.0000 0.2149
O ×4 at 0.6062 0.5000 0.9562
O ×4 at 0.5917 0.0000 0.6909
Volume 176.6 Å³ per formula unit, formation energy −778 kcal/mol

RbNbCl6
Space group C2/c (No. 15), 32 atoms in the conventional cell
Cell: a = 11.805 Å, b = 6.103 Å, c = 11.913 Å, β = 101.53 °
Rb ×4 at 0.5000 0.4019 0.2500
Nb ×4 at 0.2500 0.7500 0.0000
Cl ×8 at 0.4222 0.9008 0.1057
Cl ×8 at 0.2139 0.5863 0.1681
Cl ×8 at 0.1469 0.9370 0.5351
Volume 210.2 Å³ per formula unit, formation energy −309 kcal/mol

Fe3O2F4
Space group P1 (No. 1), 18 atoms in the conventional cell
Cell: a = 4.648 Å, b = 5.605 Å, c = 7.705 Å, α = 85.42 °, β = 89.03 °, γ = 88.77 °
Fe ×1 at 0.5623 0.8254 0.6574
Fe ×1 at 0.4914 0.5046 0.0075
Fe ×1 at 0.4890 0.1653 0.3363
Fe ×1 at 0.9581 0.3309 0.6813
Fe ×1 at 0.0104 0.6677 0.3352
Fe ×1 at 0.9882 0.9964 0.9852
O ×1 at 0.7925 0.0435 0.7614
O ×1 at 0.6993 0.5388 0.7814
O ×1 at 0.6908 0.8784 0.4251
O ×1 at 0.3098 0.4550 0.2291
F ×1 at 0.7911 0.3632 0.4433
F ×1 at 0.7938 0.6995 0.0977
F ×1 at 0.7105 0.2073 0.1053
F ×1 at 0.2840 0.1332 0.5652
F ×1 at 0.3051 0.7970 0.8951
F ×1 at 0.2087 0.9718 0.2190
F ×1 at 0.2017 0.6200 0.5807
F ×1 at 0.2134 0.3020 0.8939
Volume 100.0 Å³ per formula unit, formation energy −450 kcal/mol

TlMnO3
Space group R-3 (No. 148), 30 atoms in the conventional cell
Cell: a = 5.121 Å, c = 16.339 Å
Mn ×6 at 0.0000 0.0000 0.3360
Tl ×6 at 0.6667 0.3333 0.4609
O ×18 at 0.6626 0.7183 0.3985
Volume 61.8 Å³ per formula unit, formation energy −155 kcal/mol
Same arrangement of atoms: AgCoO3